## Crystal structures of CeMo12N2O54 (calculated, ±11 kcal/mol)

a) P1, 1075.8 Å³ per formula unit, relative energy 100.0 kcal/mol; a = 10.499 Å, b = 10.501 Å, c = 10.505 Å, α = 77.6 °, β = 76.2 °, γ = 76.0 °
   Ce: 12 O at 2.40–2.64 Å
   Mo: 6 O at 1.68–2.38 Å
   O: 0 to 3 Mo at 1.68–2.38 Å, 0 to 1 Ce at 2.40–2.64 Å, 0 to 1 O at 1.18 Å
b) P1, 1007.4 Å³ per formula unit, relative energy 0.0 kcal/mol; a = 10.023 Å, b = 10.086 Å, c = 10.100 Å, α = 84.5 °, β = 84.6 °, γ = 84.1 °
   Ce: 12 O at 2.41–2.64 Å
   Mo: 6 O at 1.68–2.35 Å
   O: 0 to 3 Mo at 1.68–2.35 Å, 0 to 1 Ce at 2.41–2.64 Å, 0 to 1 O at 1.17–1.47 Å


## Mixtures of solids and their lowest-energy products at 0 K

CeN + Li: no products of lower energy found
GdCl3 + PrCl3: no products of lower energy found
NdI3 + SiI4: no products of lower energy found
AlN + 4 Ta ⟶ Ta2Al + Ta2N   -52 ± 50 kJ/mol


## Median bond lengths in relaxed crystals

- Ce(III)–N: neighbours 6, average length, median 2.49 Å, average length, middle 80% 2.47–2.51 Å, crystals 4, example CeGdN2


| bond | neighbours | average length, median (Å) | average length, middle 80% (Å) | crystals | example |
| --- | --- | --- | --- | --- | --- |
| Ce–N | 6 | 2.49 | 2.39–2.58 | 16 | CeGdN2 |
| Ce–N | 7 | 2.53 | 2.45–2.54 | 5 | Ce4B2N5 |
| Ce–N | 8 | 2.61 | 2.52–2.66 | 4 | Ce3B2N4 |


## Relaxed crystal structures (±5 kJ/mol per atom)

### Ce2MnN3F
Space group I4mm (No. 107), 14 atoms in the conventional cell
Cell: a = 3.822 Å, c = 12.701 Å
Ce ×2 at 0.5000 0.5000 0.1267; neighbours 5 N at 2.48–2.50 Å, 4 F at 2.77 Å
Ce ×2 at 0.0000 0.0000 0.3632; neighbours 1 F at 2.38 Å, 8 N at 2.60–2.75 Å
Mn ×2 at 0.5000 0.5000 0.4738; neighbours 5 N at 1.91–1.94 Å, 1 F at 2.57 Å
N ×4 at 0.0000 0.5000 0.0018; neighbours 2 Mn at 1.94 Å, 4 Ce at 2.48–2.60 Å
N ×2 at 0.5000 0.5000 0.3237; neighbours 1 Mn at 1.91 Å, 5 Ce at 2.50–2.75 Å
F ×2 at 0.0000 0.0000 0.1760; neighbours 5 Ce at 2.38–2.77 Å, 1 Mn at 2.57 Å
Volume 92.8 Å³ per formula unit, formation energy −1134 kJ/mol

---

### CsGa3S5
Space group P2_1/c (No. 14), 36 atoms in the conventional cell
Cell: a = 10.580 Å, b = 12.695 Å, c = 6.910 Å, β = 91.15 °
Cs ×4 at 0.6392 0.5805 0.8677; neighbours 10 S at 3.54–4.41 Å
Ga ×4 at 0.6639 0.1999 0.9848; neighbours 4 S at 2.26–2.35 Å
Ga ×4 at 0.8682 0.5381 0.3965; neighbours 4 S at 2.22–2.35 Å
Ga ×4 at 0.9848 0.2761 0.2628; neighbours 4 S at 2.21–2.31 Å
S ×4 at 0.1427 0.7088 0.0061; neighbours 3 Ga at 2.28–2.35 Å, 1 Cs at 4.41 Å
S ×4 at 0.0461 0.4500 0.2881; neighbours 3 Ga at 2.31–2.35 Å, 1 Cs at 3.54 Å
S ×4 at 0.4419 0.8012 0.7341; neighbours 2 Ga at 2.26 Å, 3 Cs at 3.60–3.71 Å
S ×4 at 0.6772 0.0338 0.8706; neighbours 2 Ga at 2.22–2.26 Å, 3 Cs at 3.75–3.78 Å
S ×4 at 0.1670 0.1912 0.2522; neighbours 2 Ga at 2.21–2.23 Å, 2 Cs at 3.59–3.65 Å
Volume 232.0 Å³ per formula unit, formation energy −945 kJ/mol

---

### La3Pd4Pt2Ge6
Space group P4mm (No. 99), 30 atoms in the conventional cell
Cell: a = 4.364 Å, c = 29.780 Å
La ×1 at 0.5000 0.5000 0.0848; neighbours 9 Ge at 3.27–3.79 Å, 5 Pt at 3.32–3.65 Å, 4 Pd at 3.33 Å, 4 La at 4.36 Å
La ×1 at 0.5000 0.5000 0.4181; neighbours 9 Ge at 3.26–3.80 Å, 8 Pd at 3.32–3.34 Å, 1 Pt at 3.66 Å, 4 La at 4.36 Å
La ×1 at 0.5000 0.5000 0.7515; neighbours 9 Ge at 3.26–3.80 Å, 8 Pd at 3.32–3.34 Å, 1 Pt at 3.66 Å, 4 La at 4.36 Å
La ×1 at 0.0000 0.0000 0.2487; neighbours 9 Ge at 3.27–3.79 Å, 5 Pt at 3.32–3.65 Å, 4 Pd at 3.33 Å, 4 La at 4.36 Å
La ×1 at 0.0000 0.0000 0.5822; neighbours 9 Ge at 3.29–3.78 Å, 4 Pt at 3.32 Å, 5 Pd at 3.33–3.67 Å, 4 La at 4.36 Å
La ×1 at 0.0000 0.0000 0.9157; neighbours 9 Ge at 3.29–3.79 Å, 4 Pt at 3.32 Å, 5 Pd at 3.33–3.67 Å, 4 La at 4.36 Å
Ge ×2 at 0.5000 0.0000 0.1668; neighbours 4 Pt at 2.49 Å, 4 La at 3.27 Å
Ge ×2 at 0.5000 0.0000 0.4996; neighbours 2 Pd at 2.49 Å, 2 Pt at 2.50 Å, 4 La at 3.26–3.29 Å
Ge ×2 at 0.5000 0.0000 0.8330; neighbours 2 Pd at 2.49 Å, 2 Pt at 2.50 Å, 4 La at 3.26–3.29 Å
Ge ×1 at 0.5000 0.5000 0.2906; neighbours 1 Pt at 2.48 Å, 4 Pd at 2.52 Å, 5 La at 3.33–3.80 Å
Ge ×1 at 0.5000 0.5000 0.6240; neighbours 1 Pt at 2.47 Å, 4 Pd at 2.52 Å, 5 La at 3.33–3.80 Å
Ge ×1 at 0.5000 0.5000 0.9574; neighbours 1 Pt at 2.47 Å, 4 Pd at 2.53 Å, 5 La at 3.33–3.79 Å
Ge ×1 at 0.0000 0.0000 0.0429; neighbours 1 Pt at 2.48 Å, 4 Pd at 2.53 Å, 5 La at 3.33–3.79 Å
Ge ×1 at 0.0000 0.0000 0.3758; neighbours 5 Pd at 2.48–2.53 Å, 5 La at 3.33–3.79 Å
Ge ×1 at 0.0000 0.0000 0.7093; neighbours 5 Pd at 2.48–2.53 Å, 5 La at 3.33–3.78 Å
Pd ×1 at 0.0000 0.0000 0.4590; neighbours 5 Ge at 2.48–2.49 Å, 5 La at 3.32–3.67 Å
Pd ×1 at 0.0000 0.0000 0.7925; neighbours 5 Ge at 2.48–2.49 Å, 5 La at 3.32–3.67 Å
Pd ×2 at 0.5000 0.0000 0.0002; neighbours 4 Ge at 2.53 Å, 4 Pd at 3.09 Å, 4 La at 3.33 Å
Pd ×2 at 0.5000 0.0000 0.3331; neighbours 4 Ge at 2.52 Å, 4 Pd at 3.09 Å, 4 La at 3.33 Å
Pd ×2 at 0.5000 0.0000 0.6666; neighbours 4 Ge at 2.52 Å, 4 Pd at 3.09 Å, 4 La at 3.33 Å
Pt ×1 at 0.5000 0.5000 0.2074; neighbours 5 Ge at 2.48–2.49 Å, 5 La at 3.32–3.65 Å
Pt ×1 at 0.5000 0.5000 0.5409; neighbours 5 Ge at 2.47–2.50 Å, 5 La at 3.32–3.66 Å
Pt ×1 at 0.5000 0.5000 0.8744; neighbours 5 Ge at 2.47–2.50 Å, 5 La at 3.32–3.66 Å
Pt ×1 at 0.0000 0.0000 0.1261; neighbours 5 Ge at 2.48–2.50 Å, 5 La at 3.32–3.65 Å
Volume 283.6 Å³ per formula unit, formation energy −1393 kJ/mol

---

### Na2NiH14N6
Space group I4/m (No. 87), 92 atoms in the conventional cell
Cell: a = 8.875 Å, c = 10.530 Å
Na ×8 at 0.2144 0.1239 0.5000; neighbours 5 N at 2.43–2.48 Å
Ni ×4 at 0.5000 0.5000 0.1936; neighbours 4 N at 1.92 Å
H ×16 at 0.0153 0.2088 0.0778; neighbours 1 N at 1.02 Å
H ×8 at 0.1496 0.4449 0.5000; neighbours 1 N at 1.02 Å
H ×16 at 0.2288 0.8524 0.2655; neighbours 1 N at 1.02 Å
H ×16 at 0.2805 0.0227 0.7170; neighbours 1 N at 1.02 Å
N ×16 at 0.2082 0.9449 0.3198; neighbours 2 H at 1.02 Å, 1 Ni at 1.92 Å, 2 Na at 2.48 Å
N ×8 at 0.0310 0.2749 0.0000; neighbours 3 H at 1.02 Å, 1 Na at 2.43 Å
Volume 207.4 Å³ per formula unit, formation energy −684 kJ/mol

---

### BaDySnSbO6
Space group F-43m (No. 216), 40 atoms in the conventional cell
Cell: a = 8.339 Å
Ba ×4 at 0.0000 0.0000 0.5000; neighbours 12 O at 2.95 Å
Dy ×4 at 0.2500 0.2500 0.7500; neighbours 6 O at 2.20 Å
Sn ×4 at 0.5000 0.0000 0.5000
Sb ×4 at 0.2500 0.2500 0.2500; neighbours 6 O at 1.97 Å
O ×24 at 0.4859 0.2500 0.2500; neighbours 1 Sb at 1.97 Å, 1 Dy at 2.20 Å, 2 Ba at 2.95 Å
Volume 145.0 Å³ per formula unit, formation energy −2392 kJ/mol

---

### K2NaMgTiOF5
Space group P1 (No. 1), 11 atoms in the conventional cell
Cell: a = 5.417 Å, b = 5.702 Å, c = 7.030 Å, α = 79.63 °, β = 71.68 °, γ = 82.37 °
K ×1 at 0.3279 0.8902 0.3542; neighbours 1 O at 2.61 Å, 5 F at 2.64–3.32 Å
K ×1 at 0.6537 0.0856 0.6574; neighbours 4 F at 2.71–2.98 Å, 2 O at 2.85–3.01 Å
Na ×1 at 0.5048 0.4310 0.1287; neighbours 5 F at 2.22–2.46 Å
Mg ×1 at 0.0787 0.5637 0.8815; neighbours 4 F at 1.96–2.09 Å, 1 O at 2.02 Å
Ti ×1 at 0.0073 0.0099 0.9809; neighbours 1 O at 1.80 Å, 5 F at 2.02–2.11 Å
O ×1 at 0.1604 0.8990 0.7437; neighbours 1 Ti at 1.80 Å, 1 Mg at 2.02 Å, 3 K at 2.61–3.01 Å
F ×1 at 0.1659 0.6930 0.1081; neighbours 1 Mg at 2.07 Å, 1 Ti at 2.07 Å, 1 Na at 2.23 Å, 1 K at 2.64 Å
F ×1 at 0.2600 0.2536 0.9816; neighbours 1 Mg at 2.03 Å, 1 Ti at 2.08 Å, 1 Na at 2.33 Å, 2 K at 2.80–3.12 Å
F ×1 at 0.7350 0.7601 0.0181; neighbours 1 Mg at 2.09 Å, 1 Ti at 2.11 Å, 1 Na at 2.27 Å, 2 K at 2.81–2.98 Å
F ×1 at 0.8441 0.3336 0.8732; neighbours 1 Mg at 1.96 Å, 1 Ti at 2.06 Å, 1 Na at 2.22 Å, 1 K at 2.74 Å
F ×1 at 0.7726 0.0906 0.2517; neighbours 1 Ti at 2.02 Å, 1 Na at 2.46 Å, 3 K at 2.64–3.32 Å
Volume 202.1 Å³ per formula unit, formation energy −3009 kJ/mol


## Mixtures of solids and their lowest-energy products at 0 K

CeN + Er -> Ce + ErN
Formation energies (kJ/mol): CeN -308; Er 0; Ce 0; ErN -377.
ΔE = 1×(0) + 1×(-377) − 1×(-308) − 1×(0) = -69 ± 20 kJ/mol

SrCl2 + OsCl4: no products of lower energy found

Nb2O5 + 5 Mg -> 2 Nb + 5 MgO
Formation energies (kJ/mol): Nb2O5 -1918.8; Mg 0.0; Nb 0.0; MgO -603.7.
ΔE = 2×(0.0) + 5×(-603.7) − 1×(-1918.8) − 5×(0.0) ≈ -1100 ± 20 kJ/mol

AgCl + SnCl2: no products of lower energy found

3 Na2S + 2 Tb -> 5 Na + TbS + NaTbS2
Formation energies (kJ/mol): Na2S -371.7; Tb 0.0; Na 0.0; TbS -444.4; NaTbS2 -818.5.
ΔE = 5×(0.0) + 1×(-444.4) + 1×(-818.5) − 3×(-371.7) − 2×(0.0) ≈ -148 ± 40 kJ/mol

TaF5 + ZrF4: no products of lower energy found

LaN + Be3N2: no products of lower energy found

LaCl3 + Nb: no products of lower energy found

2 TiBr4 + Sn -> SnBr2 + 2 TiBr3
Formation energies (kJ/mol): TiBr4 -606; Sn 0; SnBr2 -242; TiBr3 -540.
ΔE = 1×(-242) + 2×(-540) − 2×(-606) − 1×(0) = -110 ± 20 kJ/mol

3 Cs2S + 2 Er -> 5 Cs + ErS + CsErS2
Formation energies (kJ/mol): Cs2S -361; Er 0; Cs 0; ErS -436; CsErS2 -834.
ΔE = 5×(0) + 1×(-436) + 1×(-834) − 3×(-361) − 2×(0) = -187 ± 40 kJ/mol


## Relaxed crystal structures (±0.03 eV per atom)

CeP2N2O8
Space group I4_1/amd (No. 141), 52 atoms in the conventional cell, origin choice 2
Cell: a = 6.851 Å, c = 18.474 Å
Ce ×4 at 0.0000 0.7500 0.1250; neighbours 8 O at 2.22–2.46 Å
P ×8 at 0.0000 0.7500 0.9432; neighbours 4 O at 1.51–1.56 Å
N ×8 at 0.5000 0.0000 0.0000
O ×16 at 0.0000 0.5945 0.2453; neighbours 1 P at 1.56 Å, 1 Ce at 2.46 Å
O ×16 at 0.0000 0.4316 0.1027; neighbours 1 P at 1.51 Å, 1 Ce at 2.22 Å
Volume 216.8 Å³ per formula unit, formation energy -15.65 eV per formula unit

CeP2N2O9
Space group I4_1/amd (No. 141), 56 atoms in the conventional cell, origin choice 2
Cell: a = 6.847 Å, c = 18.524 Å
Ce ×4 at 0.5000 0.7500 0.8750; neighbours 8 O at 2.22–2.47 Å
P ×8 at 0.5000 0.7500 0.0564; neighbours 4 O at 1.51–1.56 Å
N ×8 at 0.0000 0.0000 0.0000
O ×4 at 0.0000 0.2500 0.8750
O ×16 at 0.1817 0.2500 0.1477; neighbours 1 P at 1.51 Å, 1 Ce at 2.22 Å
O ×16 at 0.0000 0.0942 0.2548; neighbours 1 P at 1.56 Å, 1 Ce at 2.47 Å
Volume 217.1 Å³ per formula unit, formation energy -13.12 eV per formula unit

Rb2CeN5O19
Space group Cc (No. 9), 108 atoms in the conventional cell
Cell: a = 10.430 Å, b = 9.681 Å, c = 16.343 Å, β = 99.95 °
Rb ×4 at 0.2303 0.5834 0.0432; neighbours 12 O at 2.82–3.53 Å
Rb ×4 at 0.7681 0.5761 0.0405; neighbours 12 O at 2.92–3.62 Å
Ce ×4 at 0.0244 0.0968 0.2585; neighbours 9 O at 1.82–3.22 Å
N ×4 at 0.0243 0.8747 0.0878; neighbours 3 O at 1.24–1.27 Å
N ×4 at 0.9618 0.9364 0.4284; neighbours 3 O at 1.23–1.28 Å
N ×4 at 0.9998 0.6702 0.2409; neighbours 3 O at 1.20–1.26 Å
N ×4 at 0.9803 0.3236 0.3720; neighbours 3 O at 1.22–1.27 Å
N ×4 at 0.0226 0.3227 0.1308; neighbours 3 O at 1.22–1.27 Å
O ×4 at 0.9096 0.8411 0.0881; neighbours 1 N at 1.24 Å, 2 Rb at 2.99–3.01 Å
O ×4 at 0.5827 0.4562 0.1429; neighbours 1 N at 1.27 Å, 1 Ce at 2.49 Å, 1 Rb at 3.00 Å
O ×4 at 0.0854 0.8306 0.0347; neighbours 1 N at 1.24 Å, 2 Rb at 2.82–3.04 Å
O ×4 at 0.5567 0.4704 0.3922; neighbours 1 N at 1.28 Å, 1 Ce at 2.48 Å, 1 Rb at 3.01 Å
O ×4 at 0.3495 0.4643 0.3965; neighbours 1 N at 1.23 Å, 1 Rb at 2.92 Å
O ×4 at 0.9882 0.8750 0.4964; neighbours 1 N at 1.25 Å, 2 Rb at 2.92–2.95 Å
O ×4 at 0.1023 0.6630 0.2116; neighbours 1 N at 1.25 Å, 1 Rb at 3.35 Å
O ×4 at 0.9595 0.7731 0.2687; neighbours 1 N at 1.20 Å, 1 Ce at 3.22 Å
O ×4 at 0.9418 0.5560 0.2376; neighbours 1 N at 1.26 Å, 1 Rb at 3.42 Å
O ×4 at 0.0894 0.3034 0.3494; neighbours 1 N at 1.27 Å, 1 Ce at 2.51 Å, 1 Rb at 3.43 Å
O ×4 at 0.8880 0.2472 0.3390; neighbours 1 N at 1.26 Å, 1 Ce at 2.55 Å
O ×4 at 0.9675 0.4118 0.4235; neighbours 1 N at 1.22 Å, 2 Rb at 3.06–3.08 Å
O ×4 at 0.1265 0.2608 0.1598; neighbours 1 N at 1.26 Å, 1 Ce at 2.62 Å, 1 Rb at 3.19 Å
O ×4 at 0.9206 0.2828 0.1563; neighbours 1 N at 1.27 Å, 1 Ce at 2.57 Å, 2 Rb at 3.13–3.62 Å
O ×4 at 0.0189 0.4172 0.0806; neighbours 1 N at 1.22 Å, 2 Rb at 2.88–3.01 Å
O ×4 at 0.3571 0.5437 0.2220; neighbours 1 Ce at 1.82 Å, 1 Rb at 3.02 Å
O ×4 at 0.7002 0.5840 0.2887; neighbours 1 Ce at 1.82 Å
O ×4 at 0.1597 0.6677 0.4022; neighbours 2 Rb at 3.34–3.42 Å
O ×4 at 0.8607 0.6617 0.4263; neighbours 2 Rb at 3.22–3.53 Å
Volume 406.3 Å³ per formula unit, formation energy -13.89 eV per formula unit


## Mixtures of solids and their lowest-energy products at 0 K

CeN + La: no products of lower energy found

CrF3 + PuF4: no products of lower energy found


2 CeN + Mn3N2 ⟶ Mn2N + Ce2MnN3
Formation energies (eV): CeN -3.19; Mn3N2 -1.76; Mn2N -0.95; Ce2MnN3 -8.00.
ΔE = 1×(-0.95) + 1×(-8.00) − 2×(-3.19) − 1×(-1.76) = -0.81 ± 0.3 eV

CuF2 + CeF4: no products of lower energy found


## Crystal structures of NaMg6CeO8 (±2 kcal/mol)

A) P-4m2, 176.2 Å³ per formula unit, energy above the lowest 0.0 kcal/mol; a = 4.297 Å, c = 9.540 Å
   Na: 6 O at 2.22–2.71 Å
   Ce: 6 O at 2.22–2.63 Å
   Mg: 5 to 6 O at 1.99–2.16 Å
   O: 1 to 6 Mg at 1.99–2.16 Å, 0 to 2 Ce at 2.22–2.63 Å, 0 to 2 Na at 2.22–2.71 Å

B) P4/mmm, 176.0 Å³ per formula unit, energy above the lowest 39.6 kcal/mol; a = 4.437 Å, c = 8.938 Å
   Na: 6 O at 2.18–2.22 Å
   Ce: 6 O at 2.22–2.29 Å
   Mg: 6 O at 1.98–2.49 Å
   O: 0 to 2 Na at 2.18–2.22 Å, 4 to 6 Mg at 1.98–2.49 Å, 0 to 2 Ce at 2.22–2.29 Å